Relaxed crystal structure (computed, machine-learned potential, ±3 kJ/mol per atom)

### RbCOF3
Space group P2_1/c (No. 14), 24 atoms in the conventional cell
Cell: a = 5.681 Å, b = 7.265 Å, c = 8.753 Å, β = 91.00 °
Rb ×4 at 0.7259 0.6561 0.1745; neighbours 3 O at 2.83–2.90 Å, 9 F at 2.93–3.54 Å
C ×4 at 0.7427 0.1982 0.0751; neighbours 1 O at 1.23 Å, 3 F at 1.39–1.42 Å
O ×4 at 0.5645 0.2920 0.0882; neighbours 1 C at 1.23 Å, 3 Rb at 2.83–2.90 Å
F ×4 at 0.7803 0.0626 0.1866; neighbours 1 C at 1.40 Å, 3 Rb at 2.97–3.21 Å
F ×4 at 0.9579 0.2966 0.0836; neighbours 1 C at 1.42 Å, 3 Rb at 2.93–3.04 Å
F ×4 at 0.7660 0.3989 0.4398; neighbours 1 C at 1.39 Å, 3 Rb at 2.99–3.54 Å
Volume 90.3 Å³ per formula unit, formation energy -1248 kJ/mol